Crystal structures (calculated, ±3 kJ/mol per atom)

MgAl2S4
Space group Pnma (No. 62), 28 atoms in the conventional cell
Cell: a = 12.450 Å, b = 7.183 Å, c = 5.892 Å
Mg ×4 at 0.2342 0.2500 0.0020; neighbours 6 S at 2.56–2.63 Å
Al ×4 at 0.4143 0.2500 0.5895; neighbours 4 S at 2.22–2.26 Å
Al ×4 at 0.5000 0.5000 0.0000; neighbours 6 S at 2.42 Å
S ×4 at 0.4156 0.2500 0.2124; neighbours 3 Al at 2.22–2.43 Å, 1 Mg at 2.58 Å
S ×4 at 0.0741 0.2500 0.7291; neighbours 3 Al at 2.26–2.43 Å, 1 Mg at 2.56 Å
S ×8 at 0.3414 0.4960 0.7612; neighbours 2 Al at 2.23–2.42 Å, 2 Mg at 2.56–2.63 Å
Volume 131.7 Å³ per formula unit, formation energy -995 kJ/mol

---

NaNdC2O6
Space group Pmc2_1 (No. 26), 20 atoms in the conventional cell
Cell: a = 5.079 Å, b = 6.313 Å, c = 7.034 Å
Na ×2 at 0.0000 0.4792 0.0297; neighbours 7 O at 2.28–2.52 Å
Nd ×2 at 0.5000 0.1338 0.3273; neighbours 10 O at 2.46–2.61 Å
C ×2 at 0.5000 0.5855 0.2447; neighbours 3 O at 1.28–1.29 Å
C ×2 at 0.0000 0.0332 0.9970; neighbours 3 O at 1.28 Å
O ×2 at 0.0000 0.1446 0.4101; neighbours 1 C at 1.28 Å, 1 Na at 2.52 Å, 2 Nd at 2.61 Å
O ×4 at 0.2860 0.4884 0.2819; neighbours 1 C at 1.28 Å, 2 Na at 2.28–2.29 Å, 1 Nd at 2.51 Å
O ×4 at 0.2220 0.1218 0.0339; neighbours 1 C at 1.29 Å, 2 Nd at 2.50–2.59 Å, 1 Na at 2.52 Å
O ×2 at 0.5000 0.2297 0.6656; neighbours 1 C at 1.29 Å, 2 Nd at 2.46–2.56 Å
Volume 112.8 Å³ per formula unit, formation energy -2285 kJ/mol

---

GaBi25O39
Space group P1 (No. 1), 65 atoms in the conventional cell
Cell: a = 8.781 Å, b = 8.827 Å, c = 14.251 Å, α = 90.51 °, β = 90.36 °, γ = 109.78 °
Ga: neighbours 4 O at 1.85–1.86 Å
Bi: neighbours 3 to 5 O at 2.05–2.83 Å
O: neighbours 3 to 4 Bi at 2.05–2.83 Å, 0 to 1 Ga at 1.85–1.86 Å
Volume 1039.3 Å³ per formula unit, formation energy -7720 kJ/mol

---

MgFe6O6F6
Space group P-1 (No. 2), 19 atoms in the conventional cell
Cell: a = 4.830 Å, b = 5.638 Å, c = 7.714 Å, α = 83.66 °, β = 88.43 °, γ = 85.21 °
Mg ×1 at 0.5000 0.0000 0.0000; neighbours 4 F at 1.96–2.03 Å, 2 O at 2.02 Å
Fe ×1 at 0.5000 0.5000 0.0000; neighbours 2 F at 2.05 Å, 4 O at 2.08–2.16 Å
Fe ×2 at 0.4753 0.1968 0.3702; neighbours 3 O at 1.84–2.05 Å, 3 F at 2.05–2.25 Å
Fe ×2 at 0.0307 0.3409 0.6938; neighbours 3 O at 1.90–1.96 Å, 3 F at 2.01–2.29 Å
Fe ×1 at 0.0000 0.0000 0.0000; neighbours 2 O at 1.96 Å, 4 F at 2.05–2.07 Å
O ×2 at 0.7820 0.7339 0.0918; neighbours 3 Fe at 1.90–2.16 Å, 1 Mg at 2.02 Å
O ×2 at 0.7123 0.5373 0.7620; neighbours 3 Fe at 1.90–2.08 Å
O ×2 at 0.7180 0.8830 0.4250; neighbours 3 Fe at 1.84–2.05 Å
F ×2 at 0.7946 0.3810 0.4402; neighbours 3 Fe at 2.01–2.27 Å
F ×2 at 0.7481 0.0430 0.7835; neighbours 1 Mg at 2.03 Å, 3 Fe at 2.07–2.29 Å
F ×2 at 0.7092 0.2033 0.1293; neighbours 1 Mg at 1.96 Å, 3 Fe at 2.05–2.15 Å
Volume 208.0 Å³ per formula unit, formation energy -3740 kJ/mol

---

Li13Mn21O48
Space group Cm (No. 8), 164 atoms in the conventional cell
Cell: a = 9.885 Å, b = 5.699 Å, c = 28.080 Å, β = 90.10 °
Li: neighbours 4 to 6 O at 1.87–2.06 Å
Mn: neighbours 6 O at 1.81–1.97 Å, 0 to 2 Mn at 2.80–2.82 Å
O: neighbours 2 to 3 Mn at 1.81–1.97 Å, 0 to 2 Li at 1.87–2.06 Å
Volume 790.9 Å³ per formula unit, formation energy -16050 kJ/mol

---

NaBeSi3O8
Space group Pna2_1 (No. 33), 104 atoms in the conventional cell
Cell: a = 13.769 Å, b = 7.236 Å, c = 17.994 Å
Na ×4 at 0.7187 0.3559 0.9519; neighbours 5 O at 2.27–2.92 Å
Na ×4 at 0.5458 0.7770 0.0735; neighbours 4 O at 2.22–2.70 Å
Be ×4 at 0.0292 0.3297 0.2934; neighbours 3 O at 1.52–1.58 Å
Be ×4 at 0.5391 0.1767 0.1328; neighbours 4 O at 1.49–1.67 Å
Si ×4 at 0.5335 0.6672 0.4828; neighbours 4 O at 1.57–1.67 Å, 1 Si at 2.37 Å
Si ×4 at 0.2642 0.8375 0.0499; neighbours 4 O at 1.56–1.66 Å
Si ×4 at 0.9933 0.4238 0.9035; neighbours 4 O at 1.57–1.68 Å, 1 Si at 2.37 Å
Si ×4 at 0.2603 0.9417 0.6086; neighbours 4 O at 1.59–1.65 Å, 1 Si at 2.44 Å
Si ×4 at 0.8588 0.3070 0.1123; neighbours 5 O at 1.62–1.81 Å, 1 Si at 2.44 Å
Si ×4 at 0.0865 0.2262 0.4320; neighbours 4 O at 1.58–1.66 Å
O ×4 at 0.8417 0.5190 0.0869; neighbours 2 Si at 1.62 Å
O ×4 at 0.0450 0.0485 0.4775; neighbours 2 Si at 1.57–1.63 Å, 1 Na at 2.70 Å
O ×4 at 0.6243 0.0606 0.1118; neighbours 1 Be at 1.49 Å, 1 Si at 1.59 Å, 1 Na at 2.42 Å
O ×4 at 0.9964 0.5215 0.3197; neighbours 1 Be at 1.53 Å, 1 Si at 1.57 Å
O ×4 at 0.8395 0.0794 0.5396; neighbours 1 Si at 1.56 Å, 2 Na at 2.22–2.40 Å
O ×4 at 0.5641 0.2360 0.9437; neighbours 2 Si at 1.67 Å, 1 Na at 2.30 Å
O ×4 at 0.8102 0.7178 0.9676; neighbours 2 Si at 1.61–1.66 Å, 1 Na at 2.92 Å
O ×4 at 0.0338 0.7725 0.5710; neighbours 2 Si at 1.65–1.75 Å, 1 Be at 1.65 Å
O ×4 at 0.7892 0.1905 0.0446; neighbours 2 Si at 1.64–1.76 Å, 1 Na at 2.27 Å
O ×4 at 0.0085 0.3903 0.4557; neighbours 2 Si at 1.64–1.66 Å, 1 Na at 2.39 Å
O ×4 at 0.7998 0.1750 0.1729; neighbours 2 Si at 1.65 Å
O ×4 at 0.0852 0.2024 0.3448; neighbours 1 Be at 1.52 Å, 1 Si at 1.58 Å
O ×4 at 0.8967 0.2982 0.9296; neighbours 2 Si at 1.65–1.68 Å, 1 Na at 2.52 Å
O ×4 at 0.2250 0.1525 0.6018; neighbours 2 Si at 1.61–1.64 Å
O ×4 at 0.4426 0.0954 0.1788; neighbours 1 O at 1.50 Å, 1 Be at 1.67 Å, 1 Si at 1.81 Å
O ×4 at 0.5043 0.2442 0.2132; neighbours 1 O at 1.50 Å, 2 Be at 1.58–1.60 Å
Volume 224.1 Å³ per formula unit, formation energy -3394 kJ/mol